Relaxed crystal structures (calculated, ±6 kJ/mol per atom)

YbNi2B2C
Space group I4/mmm (No. 139), 12 atoms in the conventional cell
Cell: a = 3.477 Å, c = 10.491 Å
Yb ×2 at 0.5000 0.5000 0.5000; neighbours 4 C at 2.46 Å, 8 B at 2.87 Å, 8 Ni at 3.15 Å, 4 Yb at 3.48 Å
Ni ×4 at 0.0000 0.5000 0.2500; neighbours 4 B at 2.08 Å, 4 Ni at 2.46 Å, 4 Yb at 3.15 Å
B ×4 at 0.0000 0.0000 0.3591; neighbours 1 C at 1.48 Å, 4 Ni at 2.08 Å, 4 Yb at 2.87 Å
C ×2 at 0.5000 0.5000 0.0000; neighbours 2 B at 1.48 Å, 4 Yb at 2.46 Å
Volume 63.4 Å³ per formula unit, formation energy -249 kJ/mol

NpB2C
Space group R-3m (No. 166), 36 atoms in the conventional cell
Cell: a = 6.556 Å, c = 10.703 Å
Np ×3 at 0.3333 0.6667 0.6667; neighbours 6 C at 2.60 Å, 12 B at 3.00 Å, 8 Np at 3.34–3.79 Å
Np ×6 at 0.3333 0.6667 0.3544; neighbours 3 C at 2.45 Å, 12 B at 2.69–2.87 Å, 8 Np at 3.34–4.02 Å
B ×18 at 0.6061 0.9395 0.1667; neighbours 1 C at 1.49 Å, 2 B at 1.79 Å, 6 Np at 2.69–3.00 Å
C ×9 at 0.1667 0.8333 0.8333; neighbours 2 B at 1.49 Å, 4 Np at 2.45–2.60 Å
Volume 44.3 Å³ per formula unit, formation energy -180 kJ/mol

Os3BC10O10
Space group P-1 (No. 2), 48 atoms in the conventional cell
Cell: a = 7.267 Å, b = 9.151 Å, c = 12.586 Å, α = 84.18 °, β = 76.62 °, γ = 70.61 °
B ×2 at 0.5959 0.7326 0.3527; neighbours 1 C at 1.48 Å, 3 Os at 2.11–2.42 Å
Os ×2 at 0.6101 0.9536 0.2851; neighbours 3 C at 1.89–1.95 Å, 1 B at 2.14 Å, 2 Os at 2.57–3.07 Å
Os ×2 at 0.5589 0.7652 0.1651; neighbours 3 C at 1.89–1.93 Å, 1 B at 2.42 Å, 2 Os at 2.57–2.67 Å
Os ×2 at 0.8732 0.6141 0.2530; neighbours 3 C at 1.88–1.95 Å, 1 B at 2.11 Å, 2 Os at 2.67–3.07 Å
C ×2 at 0.4797 0.6916 0.4578; neighbours 1 O at 1.14 Å, 1 B at 1.48 Å
C ×2 at 0.6918 0.0721 0.1553; neighbours 1 O at 1.14 Å, 1 Os at 1.95 Å
C ×2 at 0.4077 0.1179 0.3641; neighbours 1 O at 1.15 Å, 1 Os at 1.89 Å
C ×2 at 0.7930 0.9722 0.3662; neighbours 1 O at 1.14 Å, 1 Os at 1.91 Å
C ×2 at 0.6451 0.7505 0.0119; neighbours 1 O at 1.15 Å, 1 Os at 1.89 Å
C ×2 at 0.5159 0.5686 0.1748; neighbours 1 O at 1.15 Å, 1 Os at 1.91 Å
C ×2 at 0.2950 0.9045 0.1607; neighbours 1 O at 1.14 Å, 1 Os at 1.93 Å
C ×2 at 0.9299 0.3992 0.2760; neighbours 1 O at 1.15 Å, 1 Os at 1.88 Å
C ×2 at 0.0505 0.6027 0.1093; neighbours 1 O at 1.14 Å, 1 Os at 1.95 Å
C ×2 at 0.0417 0.6081 0.3497; neighbours 1 O at 1.15 Å, 1 Os at 1.90 Å
O ×2 at 0.4016 0.6620 0.5427; neighbours 1 C at 1.14 Å
O ×2 at 0.7479 0.1362 0.0787; neighbours 1 C at 1.14 Å
O ×2 at 0.2812 0.2187 0.4093; neighbours 1 C at 1.15 Å
O ×2 at 0.9104 0.9758 0.4118; neighbours 1 C at 1.14 Å
O ×2 at 0.7046 0.7461 0.9190; neighbours 1 C at 1.15 Å
O ×2 at 0.4828 0.4533 0.1868; neighbours 1 C at 1.15 Å
O ×2 at 0.1346 0.9793 0.1589; neighbours 1 C at 1.14 Å
O ×2 at 0.9572 0.2683 0.2867; neighbours 1 C at 1.15 Å
O ×2 at 0.1513 0.5985 0.0243; neighbours 1 C at 1.14 Å
O ×2 at 0.1431 0.6076 0.4075; neighbours 1 C at 1.15 Å
Volume 383.9 Å³ per formula unit, formation energy -1201 kJ/mol

ThPd2B2C
Space group I4/mmm (No. 139), 12 atoms in the conventional cell
Cell: a = 3.808 Å, c = 10.725 Å
Th ×2 at 0.0000 0.0000 0.5000; neighbours 4 C at 2.69 Å, 8 B at 3.07 Å, 8 Pd at 3.29 Å, 4 Th at 3.81 Å
B ×4 at 0.5000 0.5000 0.6380; neighbours 1 C at 1.48 Å, 4 Pd at 2.25 Å, 4 Th at 3.07 Å
Pd ×4 at 0.5000 0.0000 0.7500; neighbours 4 B at 2.25 Å, 4 Pd at 2.69 Å, 4 Th at 3.29 Å
C ×2 at 0.5000 0.5000 0.5000; neighbours 2 B at 1.48 Å, 4 Th at 2.69 Å
Volume 77.7 Å³ per formula unit, formation energy -325 kJ/mol

PrB2C2
Space group P4/mbm (No. 127), 10 atoms in the conventional cell
Cell: a = 5.367 Å, c = 3.784 Å
Pr ×2 at 0.0000 0.0000 0.0000; neighbours 8 C at 2.76 Å, 8 B at 2.81 Å, 6 Pr at 3.78 Å
B ×4 at 0.1380 0.6380 0.5000; neighbours 3 C at 1.53–1.61 Å, 4 Pr at 2.81 Å
C ×4 at 0.1610 0.3390 0.5000; neighbours 3 B at 1.53–1.61 Å, 4 Pr at 2.76 Å
Volume 54.5 Å³ per formula unit, formation energy -261 kJ/mol

PrB2C2
Space group P4_2/mmc (No. 131), 10 atoms in the conventional cell
Cell: a = 3.810 Å, c = 7.584 Å
Pr ×2 at 0.5000 0.5000 0.7500; neighbours 8 C at 2.78 Å, 8 B at 2.81 Å, 6 Pr at 3.79–3.81 Å
B ×4 at 0.7157 0.0000 0.0000; neighbours 2 C at 1.61 Å, 1 B at 1.64 Å, 4 Pr at 2.81 Å
C ×4 at 0.0000 0.6867 0.0000; neighbours 1 C at 1.42 Å, 2 B at 1.61 Å, 4 Pr at 2.78 Å
Volume 55.0 Å³ per formula unit, formation energy -187 kJ/mol

---

### Pr25B14C26
Space group P2_1/c (No. 14), 130 atoms in the conventional cell
Cell: a = 8.481 Å, b = 8.444 Å, c = 30.370 Å, β = 106.20 °
Pr ×4 at 0.0120 0.7924 0.3027; neighbours 6 C at 2.44–3.35 Å, 3 B at 2.68–3.37 Å, 11 Pr at 3.42–4.84 Å
Pr ×4 at 0.6303 0.7039 0.0202; neighbours 6 C at 2.62–3.14 Å, 4 B at 2.84–3.51 Å, 10 Pr at 3.66–4.62 Å
Pr ×4 at 0.1994 0.9029 0.0014; neighbours 5 C at 2.62–2.79 Å, 5 B at 2.78–3.14 Å, 10 Pr at 3.55–4.87 Å
Pr ×4 at 0.6075 0.3978 0.1069; neighbours 6 C at 2.63–3.02 Å, 4 B at 2.75–3.31 Å, 11 Pr at 3.61–4.79 Å
Pr ×4 at 0.8092 0.9849 0.1126; neighbours 7 C at 2.54–3.36 Å, 3 B at 2.78–3.31 Å, 10 Pr at 3.57–3.90 Å
Pr ×4 at 0.2094 0.8949 0.2095; neighbours 6 C at 2.65–2.73 Å, 4 B at 3.29–3.55 Å, 12 Pr at 3.70–3.93 Å
Pr ×4 at 0.7945 0.6833 0.1945; neighbours 5 C at 2.43–2.74 Å, 3 B at 2.71–3.48 Å, 11 Pr at 3.42–4.80 Å
Pr ×4 at 0.4091 0.4895 0.2000; neighbours 6 C at 2.36–3.16 Å, 3 B at 2.63–3.45 Å, 11 Pr at 3.30–4.80 Å
Pr ×4 at 0.4014 0.6068 0.3031; neighbours 6 C at 2.44–3.31 Å, 3 B at 2.68–3.58 Å, 11 Pr at 3.30–4.84 Å
Pr ×4 at 0.4193 0.7881 0.1143; neighbours 5 C at 2.65–2.74 Å, 4 B at 2.80–3.23 Å, 11 Pr at 3.54–4.87 Å
Pr ×2 at 0.0000 0.5000 0.0000; neighbours 4 C at 2.69–2.92 Å, 6 B at 2.73–3.01 Å, 10 Pr at 3.53–4.87 Å
Pr ×4 at 0.0148 0.5985 0.1140; neighbours 6 C at 2.66–3.16 Å, 3 B at 2.71–3.05 Å, 11 Pr at 3.53–4.87 Å
Pr ×4 at 0.7914 0.6943 0.3896; neighbours 5 C at 2.62–2.66 Å, 4 B at 3.06–3.21 Å, 12 Pr at 3.68–4.62 Å
B ×4 at 0.2846 0.5080 0.0699; neighbours 1 C at 1.45 Å, 1 B at 1.59 Å, 6 Pr at 2.73–3.51 Å
B ×4 at 0.0359 0.8718 0.0695; neighbours 2 C at 1.45–1.47 Å, 6 Pr at 2.71–3.23 Å
B ×4 at 0.3249 0.5846 0.0265; neighbours 1 C at 1.49 Å, 1 B at 1.59 Å, 6 Pr at 2.74–3.31 Å
B ×4 at 0.9036 0.0448 0.2492; neighbours 2 C at 1.46 Å, 8 Pr at 2.68–3.48 Å
B ×4 at 0.3918 0.2319 0.2472; neighbours 2 C at 1.46 Å, 8 Pr at 2.63–3.58 Å
B ×4 at 0.4836 0.0674 0.0648; neighbours 2 C at 1.45 Å, 6 Pr at 2.83–3.21 Å
B ×4 at 0.8508 0.3309 0.0658; neighbours 2 C at 1.45 Å, 6 Pr at 2.75–3.31 Å
C ×4 at 0.5099 0.7910 0.2083; neighbours 1 B at 1.46 Å, 6 Pr at 2.68–3.16 Å
C ×4 at 0.1257 0.8985 0.1171; neighbours 1 B at 1.45 Å, 5 Pr at 2.62–2.75 Å
C ×4 at 0.8950 0.0933 0.2947; neighbours 1 B at 1.46 Å, 6 Pr at 2.66–3.31 Å
C ×4 at 0.3171 0.4892 0.1191; neighbours 1 B at 1.45 Å, 5 Pr at 2.36–2.70 Å
C ×4 at 0.5215 0.0080 0.0238; neighbours 1 C at 1.40 Å, 1 B at 1.46 Å, 5 Pr at 2.74–3.10 Å
C ×4 at 0.7152 0.6985 0.1112; neighbours 6 Pr at 2.43–2.69 Å
C ×4 at 0.9168 0.2892 0.1138; neighbours 1 B at 1.45 Å, 5 Pr at 2.44–2.74 Å
C ×4 at 0.9029 0.9910 0.2035; neighbours 1 B at 1.46 Å, 6 Pr at 2.65–3.35 Å
C ×4 at 0.5090 0.0937 0.1134; neighbours 1 B at 1.45 Å, 5 Pr at 2.44–2.72 Å
C ×4 at 0.2626 0.6079 0.9760; neighbours 2 B at 1.46–1.49 Å, 5 Pr at 2.69–3.14 Å
C ×4 at 0.3009 0.8913 0.3031; neighbours 6 Pr at 2.55–2.73 Å
C ×4 at 0.2988 0.1905 0.2005; neighbours 1 B at 1.46 Å, 5 Pr at 2.63–2.75 Å
C ×4 at 0.9231 0.8177 0.0260; neighbours 1 B at 1.47 Å, 6 Pr at 2.62–3.36 Å
Volume 1044.2 Å³ per formula unit, formation energy -2584 kJ/mol

### PrRh2B2C
Space group I4/mmm (No. 139), 12 atoms in the conventional cell
Cell: a = 3.830 Å, c = 10.217 Å
Pr ×2 at 0.0000 0.0000 0.0000; neighbours 4 C at 2.71 Å, 8 B at 3.09 Å, 8 Rh at 3.19 Å, 4 Pr at 3.83 Å
B ×4 at 0.0000 0.0000 0.6463; neighbours 1 C at 1.50 Å, 4 Rh at 2.19 Å, 4 Pr at 3.09 Å
Rh ×4 at 0.0000 0.5000 0.7500; neighbours 4 B at 2.19 Å, 4 Rh at 2.71 Å, 4 Pr at 3.19 Å
C ×2 at 0.0000 0.0000 0.5000; neighbours 2 B at 1.50 Å, 4 Pr at 2.71 Å
Volume 75.0 Å³ per formula unit, formation energy -357 kJ/mol

### URh2B2C
Space group I4/mmm (No. 139), 12 atoms in the conventional cell
Cell: a = 3.756 Å, c = 10.271 Å
U ×2 at 0.0000 0.0000 0.0000; neighbours 4 C at 2.66 Å, 8 B at 3.05 Å, 8 Rh at 3.18 Å, 4 U at 3.76 Å
B ×4 at 0.5000 0.5000 0.1466; neighbours 1 C at 1.51 Å, 4 Rh at 2.16 Å, 4 U at 3.05 Å
Rh ×4 at 0.5000 0.0000 0.2500; neighbours 4 B at 2.16 Å, 4 Rh at 2.66 Å, 4 U at 3.18 Å
C ×2 at 0.5000 0.5000 0.0000; neighbours 2 B at 1.51 Å, 4 U at 2.66 Å
Volume 72.4 Å³ per formula unit, formation energy -304 kJ/mol